# Relaxed crystal structures (computed, machine-learned potential, ±0.05 eV/atom)

NiBi3
Space group Pnma (No. 62), 16 atoms in the conventional cell
Cell: a = 8.882 Å, b = 4.070 Å, c = 11.368 Å
Ni ×4 at 0.5887 0.7500 0.9796
Bi ×4 at 0.7035 0.2500 0.1090
Bi ×4 at 0.6224 0.2500 0.4028
Bi ×4 at 0.9127 0.7500 0.3198
Volume 102.7 Å³ per formula unit, formation energy -0.010 eV/atom

NiBi
Space group Cm (No. 8), 64 atoms in the conventional cell
Cell: a = 14.092 Å, b = 8.139 Å, c = 12.775 Å, β = 123.37 °
Ni ×2 at 0.2513 0.0000 0.4962
Ni ×2 at 0.2552 0.5000 0.5142
Ni ×2 at 0.3950 0.5000 0.1236
Ni ×2 at 0.1060 0.0000 0.8769
Ni ×2 at 0.1227 0.0000 0.2492
Ni ×2 at 0.3812 0.5000 0.7552
Ni ×4 at 0.9993 0.2585 0.4985
Ni ×2 at 0.5007 0.5000 0.0007
Ni ×4 at 0.8757 0.2465 0.2511
Ni ×4 at 0.1241 0.2444 0.7506
Ni ×4 at 0.7498 0.2497 0.9995
Ni ×2 at 0.3542 0.0000 0.3770
Bi ×2 at 0.0336 0.5000 0.3732
Bi ×2 at 0.4780 0.0000 0.6286
Bi ×2 at 0.0227 0.0000 0.3785
Bi ×2 at 0.4793 0.5000 0.6218
Bi ×2 at 0.7294 0.5000 0.1243
Bi ×2 at 0.7691 0.0000 0.8709
Bi ×4 at 0.9859 0.2732 0.1234
Bi ×4 at 0.5118 0.7728 0.8738
Bi ×2 at 0.2125 0.5000 0.1228
Bi ×2 at 0.2867 0.0000 0.8731
Bi ×4 at 0.2598 0.7286 0.3691
Bi ×4 at 0.2309 0.2431 0.6266
Volume 38.2 Å³ per formula unit, formation energy -0.034 eV/atom

NiBiO3
Space group P2_1/m (No. 11), 20 atoms in the conventional cell
Cell: a = 5.292 Å, b = 7.716 Å, c = 5.583 Å, β = 90.32 °
Ni ×2 at 0.0000 0.5000 0.0000
Ni ×2 at 0.5000 0.5000 0.5000
Bi ×2 at 0.5293 0.7500 0.0647
Bi ×2 at 0.0188 0.2500 0.4540
O ×4 at 0.6771 0.5677 0.8201
O ×4 at 0.2010 0.4291 0.7083
O ×2 at 0.1528 0.7500 0.9691
O ×2 at 0.3873 0.7500 0.4224
Volume 57.0 Å³ per formula unit, formation energy -1.082 eV/atom

NiBi12O20
Space group I23 (No. 197), 66 atoms in the conventional cell
Cell: a = 10.080 Å
Ni ×2 at 0.5000 0.5000 0.5000
Bi ×24 at 0.8245 0.9844 0.6817
O ×8 at 0.6036 0.6036 0.6036
O ×8 at 0.8045 0.8045 0.8045
O ×24 at 0.7489 0.8664 0.5127
Volume 512.1 Å³ per formula unit, formation energy -1.129 eV/atom
Same arrangement of atoms: PbBi12O20, Bi12SiO20, CoBi12O20, Bi12AsO20

NiBiPO5
Space group P2_1/c (No. 14), 32 atoms in the conventional cell
Cell: a = 5.151 Å, b = 11.161 Å, c = 7.464 Å, β = 113.91 °
Ni ×4 at 0.5553 0.4203 0.1863
Bi ×4 at 0.9202 0.1004 0.3088
P ×4 at 0.8038 0.8479 0.0216
O ×4 at 0.7620 0.4754 0.0173
O ×4 at 0.6746 0.7213 0.9860
O ×4 at 0.8726 0.1717 0.8889
O ×4 at 0.2914 0.4180 0.3382
O ×4 at 0.7174 0.9178 0.8288
Volume 98.1 Å³ per formula unit, formation energy -1.903 eV/atom

NiPb2Bi2Ti3O12
Space group P1 (No. 1), 20 atoms in the conventional cell
Cell: a = 5.581 Å, b = 5.661 Å, c = 9.598 Å, α = 88.18 °, β = 73.48 °, γ = 60.85 °
Ti ×1 at 0.7379 0.6406 0.8863
Ti ×1 at 0.2235 0.8879 0.6340
Ti ×1 at 0.7205 0.1264 0.3940
Ni ×1 at 0.2037 0.4055 0.1473
Bi ×1 at 0.0760 0.9797 0.0034
Bi ×1 at 0.5301 0.6717 0.2401
Pb ×1 at 0.5127 0.2415 0.7687
Pb ×1 at 0.0060 0.4737 0.4961
O ×1 at 0.4380 0.3316 0.2866
O ×1 at 0.9310 0.0701 0.5334
O ×1 at 0.9017 0.5628 0.0392
O ×1 at 0.4101 0.8013 0.7895
O ×1 at 0.9085 0.3247 0.2852
O ×1 at 0.4290 0.0670 0.5339
O ×1 at 0.4169 0.5889 0.0375
O ×1 at 0.9256 0.8103 0.7750
O ×1 at 0.4098 0.0518 0.0139
O ×1 at 0.9266 0.3004 0.7884
O ×1 at 0.4343 0.5665 0.5293
O ×1 at 0.9320 0.8106 0.2812
Volume 251.8 Å³ per formula unit, formation energy -2.144 eV/atom

Sr2NiBiO6
Space group Fm-3m (No. 225), 40 atoms in the conventional cell
Cell: a = 7.952 Å
Sr ×8 at 0.2500 0.7500 0.7500
Ni ×4 at 0.5000 0.5000 0.5000
Bi ×4 at 0.5000 0.0000 0.5000
O ×24 at 0.2595 0.0000 0.0000
Volume 125.7 Å³ per formula unit, formation energy -1.892 eV/atom
Same arrangement of atoms: Pb2LuVO6, Ba2NdRuO6, Cs2TlAuBr6, NdEu2NbO6

Sr5Ni2BiO10
Space group Fmm2 (No. 42), 72 atoms in the conventional cell
Cell: a = 7.585 Å, b = 17.204 Å, c = 7.579 Å
Sr ×4 at 0.5000 0.0000 0.4998
Sr ×16 at 0.2501 0.6522 0.2470
Ni ×8 at 0.5000 0.7508 0.4957
Bi ×4 at 0.5000 0.5000 0.4743
O ×8 at 0.5000 0.7491 0.2461
O ×8 at 0.7500 0.7500 0.4958
O ×8 at 0.5000 0.6368 0.9947
O ×8 at 0.5000 0.6324 0.4996
O ×8 at 0.7051 0.5000 0.2873
Volume 247.3 Å³ per formula unit, formation energy -2.264 eV/atom